# Crystal structures (computed, machine-learned potential, ±0.05 eV/atom)

### Sm4CrFe33C4
Space group P1 (No. 1), 42 atoms in the conventional cell
Cell: a = 6.489 Å, b = 6.503 Å, c = 12.980 Å, α = 83.53 °, β = 83.49 °, γ = 83.54 °
Sm ×1; neighbours 2 C at 2.53 Å, 19 Fe at 3.06–3.37 Å, 2 Sm at 3.91–4.90 Å
Sm ×1; neighbours 2 C at 2.53 Å, 19 Fe at 3.05–3.36 Å, 2 Sm at 3.86–4.90 Å
Sm ×1; neighbours 2 C at 2.52 Å, 19 Fe at 3.06–3.36 Å, 2 Sm at 3.91–4.90 Å
Sm ×1; neighbours 2 C at 2.52 Å, 18 Fe at 3.04–3.41 Å, 1 Cr at 3.15 Å, 2 Sm at 3.86–4.90 Å
Cr ×1; neighbours 13 Fe at 2.36–2.77 Å, 1 Sm at 3.15 Å
Fe ×1; neighbours 9 Fe at 2.48–2.66 Å, 3 Sm at 3.06–3.35 Å
Fe ×1; neighbours 8 Fe at 2.48–2.65 Å, 1 Cr at 2.68 Å, 3 Sm at 3.06–3.31 Å
Fe ×1; neighbours 1 C at 1.92 Å, 8 Fe at 2.47–2.67 Å, 1 Cr at 2.66 Å, 3 Sm at 3.13–3.29 Å
Fe ×1; neighbours 1 C at 1.92 Å, 9 Fe at 2.47–2.69 Å, 3 Sm at 3.14–3.25 Å
Fe ×1; neighbours 1 C at 1.92 Å, 9 Fe at 2.48–2.69 Å, 3 Sm at 3.14–3.29 Å
Fe ×1; neighbours 1 C at 1.91 Å, 8 Fe at 2.47–2.67 Å, 1 Cr at 2.66 Å, 3 Sm at 3.14–3.26 Å
Fe ×1; neighbours 9 Fe at 2.47–2.67 Å, 3 Sm at 3.06–3.36 Å
Fe ×1; neighbours 9 Fe at 2.47–2.66 Å, 3 Sm at 3.04–3.35 Å
Fe ×1; neighbours 1 C at 1.92 Å, 9 Fe at 2.47–2.69 Å, 3 Sm at 3.14–3.29 Å
Fe ×1; neighbours 1 C at 1.92 Å, 9 Fe at 2.47–2.70 Å, 3 Sm at 3.11–3.30 Å
Fe ×1; neighbours 1 C at 1.92 Å, 9 Fe at 2.47–2.69 Å, 3 Sm at 3.14–3.29 Å
Fe ×1; neighbours 1 C at 1.92 Å, 9 Fe at 2.47–2.70 Å, 3 Sm at 3.11–3.29 Å
Fe ×1; neighbours 1 C at 1.87 Å, 9 Fe at 2.43–2.72 Å, 1 Cr at 2.74 Å, 2 Sm at 3.11–3.17 Å
Fe ×1; neighbours 1 C at 1.87 Å, 10 Fe at 2.44–2.73 Å, 2 Sm at 3.12–3.17 Å
Fe ×1; neighbours 1 C at 1.87 Å, 10 Fe at 2.44–2.73 Å, 2 Sm at 3.12–3.17 Å
Fe ×1; neighbours 1 C at 1.87 Å, 9 Fe at 2.43–2.72 Å, 1 Cr at 2.74 Å, 2 Sm at 3.11–3.17 Å
Fe ×1; neighbours 9 Fe at 2.44–2.75 Å, 1 Cr at 2.77 Å, 2 Sm at 3.06 Å
Fe ×1; neighbours 10 Fe at 2.44–2.76 Å, 2 Sm at 3.06 Å
Fe ×1; neighbours 1 C at 1.87 Å, 9 Fe at 2.43–2.71 Å, 1 Cr at 2.74 Å, 2 Sm at 3.11–3.17 Å
Fe ×1; neighbours 1 C at 1.87 Å, 10 Fe at 2.44–2.73 Å, 2 Sm at 3.11–3.18 Å
Fe ×1; neighbours 10 Fe at 2.44–2.75 Å, 2 Sm at 3.07 Å
Fe ×1; neighbours 9 Fe at 2.44–2.76 Å, 1 Cr at 2.77 Å, 2 Sm at 3.05 Å
Fe ×1; neighbours 1 C at 1.87 Å, 10 Fe at 2.44–2.73 Å, 2 Sm at 3.11–3.18 Å
Fe ×1; neighbours 1 C at 1.87 Å, 9 Fe at 2.43–2.72 Å, 1 Cr at 2.74 Å, 2 Sm at 3.11–3.17 Å
Fe ×1; neighbours 10 Fe at 2.43–2.65 Å, 2 Sm at 3.30 Å
Fe ×1; neighbours 9 Fe at 2.44–2.66 Å, 1 Cr at 2.64 Å, 2 Sm at 3.31–3.34 Å
Fe ×1; neighbours 9 Fe at 2.43–2.66 Å, 1 Cr at 2.65 Å, 2 Sm at 3.31–3.35 Å
Fe ×1; neighbours 10 Fe at 2.44–2.64 Å, 2 Sm at 3.30 Å
Fe ×1; neighbours 10 Fe at 2.44–2.66 Å, 2 Sm at 3.36 Å
Fe ×1; neighbours 9 Fe at 2.43–2.67 Å, 1 Cr at 2.65 Å, 2 Sm at 3.37–3.41 Å
Fe ×1; neighbours 1 Cr at 2.36 Å, 12 Fe at 2.64–2.76 Å, 1 Sm at 3.11 Å
Fe ×1; neighbours 13 Fe at 2.39–2.76 Å, 1 Sm at 3.07 Å
Fe ×1; neighbours 13 Fe at 2.39–2.76 Å, 1 Sm at 3.07 Å
C ×1; neighbours 4 Fe at 1.87–1.92 Å, 2 Sm at 2.53 Å
C ×1; neighbours 4 Fe at 1.87–1.92 Å, 2 Sm at 2.52 Å
C ×1; neighbours 4 Fe at 1.87–1.92 Å, 2 Sm at 2.52 Å
C ×1; neighbours 4 Fe at 1.87–1.92 Å, 2 Sm at 2.53 Å
Volume 538.0 Å³ per formula unit, formation energy -0.013 eV/atom

---

### Sm4Cr3Fe31C4
Space group P1 (No. 1), 42 atoms in the conventional cell
Cell: a = 6.487 Å, b = 6.507 Å, c = 12.972 Å, α = 83.63 °, β = 83.49 °, γ = 83.62 °
Sm ×1; neighbours 2 C at 2.52 Å, 19 Fe at 3.04–3.36 Å, 2 Sm at 3.89–4.92 Å
Sm ×1; neighbours 2 C at 2.52 Å, 18 Fe at 3.04–3.36 Å, 1 Cr at 3.19 Å, 2 Sm at 3.85–4.92 Å
Sm ×1; neighbours 2 C at 2.52 Å, 18 Fe at 3.04–3.37 Å, 1 Cr at 3.19 Å, 2 Sm at 3.89–4.92 Å
Sm ×1; neighbours 2 C at 2.52 Å, 18 Fe at 3.04–3.41 Å, 1 Cr at 3.15 Å, 2 Sm at 3.85–4.92 Å
Cr ×1; neighbours 1 Cr at 2.17 Å, 12 Fe at 2.69–2.76 Å, 1 Sm at 3.19 Å
Cr ×1; neighbours 1 Cr at 2.17 Å, 12 Fe at 2.68–2.76 Å, 1 Sm at 3.19 Å
Cr ×1; neighbours 13 Fe at 2.36–2.79 Å, 1 Sm at 3.15 Å
Fe ×1; neighbours 9 Fe at 2.43–2.65 Å, 1 Cr at 2.68 Å, 2 Sm at 3.30–3.32 Å
Fe ×1; neighbours 8 Fe at 2.44–2.48 Å, 2 Cr at 2.65–2.69 Å, 2 Sm at 3.31–3.34 Å
Fe ×1; neighbours 9 Fe at 2.43–2.65 Å, 1 Cr at 2.64 Å, 2 Sm at 3.31–3.35 Å
Fe ×1; neighbours 8 Fe at 2.44–2.48 Å, 2 Cr at 2.69 Å, 2 Sm at 3.31 Å
Fe ×1; neighbours 8 Fe at 2.43–2.49 Å, 2 Cr at 2.69 Å, 2 Sm at 3.36 Å
Fe ×1; neighbours 9 Fe at 2.43–2.67 Å, 1 Cr at 2.65 Å, 2 Sm at 3.36–3.41 Å
Fe ×1; neighbours 8 Fe at 2.48–2.63 Å, 1 Cr at 2.71 Å, 3 Sm at 3.07–3.33 Å
Fe ×1; neighbours 8 Fe at 2.48–2.63 Å, 1 Cr at 2.68 Å, 3 Sm at 3.07–3.31 Å
Fe ×1; neighbours 1 C at 1.92 Å, 8 Fe at 2.48–2.67 Å, 1 Cr at 2.65 Å, 3 Sm at 3.13–3.28 Å
Fe ×1; neighbours 1 C at 1.92 Å, 8 Fe at 2.47–2.68 Å, 1 Cr at 2.71 Å, 3 Sm at 3.14–3.25 Å
Fe ×1; neighbours 1 C at 1.92 Å, 8 Fe at 2.48–2.68 Å, 1 Cr at 2.69 Å, 3 Sm at 3.14–3.28 Å
Fe ×1; neighbours 1 C at 1.92 Å, 8 Fe at 2.47–2.68 Å, 1 Cr at 2.66 Å, 3 Sm at 3.13–3.26 Å
Fe ×1; neighbours 9 Fe at 2.47–2.67 Å, 3 Sm at 3.07–3.35 Å
Fe ×1; neighbours 8 Fe at 2.47–2.63 Å, 1 Cr at 2.71 Å, 3 Sm at 3.05–3.34 Å
Fe ×1; neighbours 1 C at 1.92 Å, 8 Fe at 2.48–2.68 Å, 1 Cr at 2.70 Å, 3 Sm at 3.14–3.28 Å
Fe ×1; neighbours 1 C at 1.92 Å, 9 Fe at 2.47–2.70 Å, 3 Sm at 3.11–3.29 Å
Fe ×1; neighbours 1 C at 1.92 Å, 9 Fe at 2.48–2.70 Å, 3 Sm at 3.13–3.29 Å
Fe ×1; neighbours 1 C at 1.92 Å, 8 Fe at 2.47–2.69 Å, 1 Cr at 2.70 Å, 3 Sm at 3.11–3.28 Å
Fe ×1; neighbours 1 C at 1.87 Å, 9 Fe at 2.43–2.72 Å, 1 Cr at 2.74 Å, 2 Sm at 3.11–3.17 Å
Fe ×1; neighbours 1 C at 1.86 Å, 8 Fe at 2.44–2.68 Å, 2 Cr at 2.69 Å, 2 Sm at 3.11–3.17 Å
Fe ×1; neighbours 1 C at 1.87 Å, 8 Fe at 2.43–2.68 Å, 2 Cr at 2.70 Å, 2 Sm at 3.10–3.16 Å
Fe ×1; neighbours 1 C at 1.87 Å, 9 Fe at 2.43–2.71 Å, 1 Cr at 2.74 Å, 2 Sm at 3.11–3.18 Å
Fe ×1; neighbours 9 Fe at 2.44–2.76 Å, 1 Cr at 2.78 Å, 2 Sm at 3.05 Å
Fe ×1; neighbours 8 Fe at 2.44–2.63 Å, 2 Cr at 2.76 Å, 2 Sm at 3.04 Å
Fe ×1; neighbours 1 C at 1.86 Å, 9 Fe at 2.43–2.71 Å, 1 Cr at 2.73 Å, 2 Sm at 3.11–3.17 Å
Fe ×1; neighbours 1 C at 1.87 Å, 8 Fe at 2.43–2.69 Å, 2 Cr at 2.70 Å, 2 Sm at 3.10–3.17 Å
Fe ×1; neighbours 8 Fe at 2.44–2.63 Å, 2 Cr at 2.75 Å, 2 Sm at 3.04 Å
Fe ×1; neighbours 9 Fe at 2.45–2.78 Å, 1 Cr at 2.79 Å, 2 Sm at 3.05 Å
Fe ×1; neighbours 1 C at 1.86 Å, 8 Fe at 2.44–2.68 Å, 2 Cr at 2.69 Å, 2 Sm at 3.10–3.17 Å
Fe ×1; neighbours 1 C at 1.87 Å, 9 Fe at 2.43–2.72 Å, 1 Cr at 2.74 Å, 2 Sm at 3.11–3.17 Å
Fe ×1; neighbours 1 Cr at 2.36 Å, 12 Fe at 2.65–2.78 Å, 1 Sm at 3.10 Å
C ×1; neighbours 4 Fe at 1.86–1.92 Å, 2 Sm at 2.52 Å
C ×1; neighbours 4 Fe at 1.87–1.92 Å, 2 Sm at 2.52 Å
C ×1; neighbours 4 Fe at 1.86–1.92 Å, 2 Sm at 2.52 Å
C ×1; neighbours 4 Fe at 1.87–1.92 Å, 2 Sm at 2.52 Å
Volume 538.0 Å³ per formula unit, formation energy 0.005 eV/atom

---

### Sm2CrFe16C2
Space group Cm (No. 8), 42 atoms in the conventional cell
Cell: a = 9.699 Å, b = 8.630 Å, c = 6.509 Å, β = 98.84 °
Sm ×2; neighbours 2 C at 2.52 Å, 19 Fe at 3.05–3.36 Å, 2 Sm at 3.86–4.90 Å
Sm ×2; neighbours 2 C at 2.52 Å, 18 Fe at 3.04–3.41 Å, 1 Cr at 3.15 Å, 2 Sm at 3.86–4.90 Å
Cr ×2; neighbours 13 Fe at 2.36–2.78 Å, 1 Sm at 3.15 Å
Fe ×2; neighbours 8 Fe at 2.48–2.64 Å, 1 Cr at 2.67 Å, 3 Sm at 3.07–3.31 Å
Fe ×4; neighbours 1 C at 1.92 Å, 8 Fe at 2.47–2.67 Å, 1 Cr at 2.66 Å, 3 Sm at 3.14–3.26 Å
Fe ×2; neighbours 9 Fe at 2.48–2.66 Å, 3 Sm at 3.04–3.36 Å
Fe ×4; neighbours 1 C at 1.92 Å, 9 Fe at 2.47–2.70 Å, 3 Sm at 3.11–3.29 Å
Fe ×4; neighbours 1 C at 1.87 Å, 9 Fe at 2.43–2.71 Å, 1 Cr at 2.74 Å, 2 Sm at 3.11–3.17 Å
Fe ×4; neighbours 1 C at 1.87 Å, 9 Fe at 2.43–2.71 Å, 1 Cr at 2.74 Å, 2 Sm at 3.11–3.17 Å
Fe ×4; neighbours 9 Fe at 2.44–2.76 Å, 1 Cr at 2.78 Å, 2 Sm at 3.05 Å
Fe ×4; neighbours 9 Fe at 2.43–2.65 Å, 1 Cr at 2.64 Å, 2 Sm at 3.31–3.35 Å
Fe ×2; neighbours 9 Fe at 2.43–2.67 Å, 1 Cr at 2.65 Å, 2 Sm at 3.36–3.41 Å
Fe ×2; neighbours 1 Cr at 2.36 Å, 12 Fe at 2.65–2.76 Å, 1 Sm at 3.11 Å
C ×4; neighbours 4 Fe at 1.87–1.92 Å, 2 Sm at 2.52 Å
Volume 269.2 Å³ per formula unit, formation energy -0.004 eV/atom

Cr2GaC
Space group P6_3/mmc (No. 194), 8 atoms in the conventional cell
Cell: a = 2.880 Å, c = 12.491 Å
Cr ×4 at 0.3333 0.6667 0.0854; neighbours 3 C at 1.98 Å, 3 Ga at 2.64 Å, 9 Cr at 2.70–2.88 Å
Ga ×2 at 0.3333 0.6667 0.7500; neighbours 6 Cr at 2.64 Å, 6 Ga at 2.88 Å
C ×2 at 0.0000 0.0000 0.5000; neighbours 6 Cr at 1.98 Å
Volume 44.9 Å³ per formula unit, formation energy -0.165 eV/atom

Gd2Cr2C3
Space group C2/m (No. 12), 14 atoms in the conventional cell
Cell: a = 10.491 Å, b = 3.382 Å, c = 5.610 Å, β = 105.31 °
Gd ×4 at 0.1056 0.5000 0.8196; neighbours 6 C at 2.49–3.27 Å, 7 Cr at 3.03–3.54 Å, 8 Gd at 3.37–4.78 Å
Cr ×4 at 0.3431 0.5000 0.6085; neighbours 4 C at 1.90–2.01 Å, 4 Cr at 2.63–3.38 Å, 7 Gd at 3.03–3.54 Å
C ×2 at 0.0000 0.0000 0.5000; neighbours 2 Cr at 1.90 Å, 4 Gd at 2.50 Å
C ×4 at 0.2847 0.0000 0.7284; neighbours 3 Cr at 1.98–2.01 Å, 4 Gd at 2.49–3.27 Å
Volume 96.0 Å³ per formula unit, formation energy -0.318 eV/atom